Lowest-energy products of mixtures of solids, 0 K (calculated, machine-learned potential)

EuS + Zr: no products of lower energy found
ReO2 + NiO: no products of lower energy found
OsS2 + 2 Sr → Os + 2 SrS   -196 ± 4 kcal/mol
2 MnO2 + Sc2O3 → Sc2Mn2O7   -8 ± 4 kcal/mol
GeBr4 + Os: no products of lower energy found
As2Se3 + CeSe2: no products of lower energy found
TmN + Li3N: no products of lower energy found
RuTe2 + 2 Eu → Ru + 2 EuTe   -154 ± 4 kcal/mol

---

Zn3N2 + CeN: no products of lower energy found
TmBr3 + RbBr: no products of lower energy found
EuO + Sc2O3: no products of lower energy found
GdCl3 + Tb: no products of lower energy found
RuTe2 + Y2Te3: no products of lower energy found
2 Sc2S3 + 3 Ce ⟶ Sc + 3 CeS + 3 ScS   -107 ± 10 kcal/mol
K2Se + La2Se3: no products of lower energy found
6 Np2Se5 + 15 Ti ⟶ 4 Np3Se4 + Ti5Se4 + 10 TiSe   -636 ± 40 kcal/mol
YCl3 + U: no products of lower energy found
CuO + Hg: no products of lower energy found

---

Lu2Se3 + 2 Nd -> Lu + LuSe + 2 NdSe   -1.67 ± 0.3 eV
PaCl5 + TlCl: no products of lower energy found
AgI + PrI3: no products of lower energy found
BF3 + CuF2: no products of lower energy found

---

BaCl2 + Hf: no products of lower energy found
3 Tl2O + 2 Eu ⟶ 6 Tl + Eu2O3   -282 ± 5 kcal/mol
GeI4 + 4 Ag ⟶ Ge + 4 AgI   -21 ± 4 kcal/mol
TmI3 + Pt: no products of lower energy found
NH3 + Si3N4: no products of lower energy found
TaBr5 + FeBr3: no products of lower energy found
ZrO2 + K: no products of lower energy found
US3 + Pt ⟶ PtS + US2   -14 ± 10 kcal/mol

---

CrTe3 + PbTe: no products of lower energy found
3 PtI4 + 4 Er = 3 Pt + 4 ErI3   −22.19 ± 0.4 eV
GeS2 + Tm2S3: no products of lower energy found

---

GeCl4 + MnCl2: no products of lower energy found
ZrS2 + Fe: no products of lower energy found
Ce2Se3 + U = 2 CeSe + USe   -0.34 ± 0.2 eV
CeF4 + TlF3: no products of lower energy found
BaTe + IrTe2: no products of lower energy found
GeCl4 + Bi: no products of lower energy found